Relaxed crystal structures (computed, ±0.05 eV/atom)

LiSbS2
Space group R-3 (No. 148), 72 atoms in the conventional cell
Cell: a = 13.871 Å, c = 9.199 Å
Li ×18 at 0.9097 0.6543 0.3410
Sb ×18 at 0.1210 0.9494 0.3181
S ×18 at 0.2464 0.3380 0.4958
S ×18 at 0.8241 0.8716 0.8206
Volume 85.2 Å³ per formula unit, formation energy -0.776 eV/atom
Same arrangement of atoms: AgAsS2

PtAg3
Space group Pm-3m (No. 221), 4 atoms in the conventional cell
Cell: a = 4.007 Å
Ag ×3 at 0.5000 0.0000 0.0000
Pt ×1 at 0.5000 0.5000 0.5000
Volume 64.3 Å³ per formula unit, formation energy 0.029 eV/atom
Same arrangement of atoms: Ag3Zn, Mg3Ta, Au3Sb, K3Ca

Ba4Cu5Y2O14
Space group Cm (No. 8), 50 atoms in the conventional cell
Cell: a = 7.608 Å, b = 7.643 Å, c = 12.411 Å, β = 107.68 °
Ba ×4 at 0.8474 0.2543 0.2006
Ba ×4 at 0.1525 0.2526 0.8088
Y ×4 at 0.9950 0.2495 0.4910
Cu ×2 at 0.4925 0.5000 0.9928
Cu ×2 at 0.9967 0.5000 0.9985
Cu ×2 at 0.3220 0.5000 0.6443
Cu ×2 at 0.8182 0.5000 0.6397
Cu ×2 at 0.1880 0.5000 0.3762
O ×2 at 0.2356 0.5000 0.9740
O ×2 at 0.4291 0.5000 0.3824
O ×2 at 0.0881 0.5000 0.1510
O ×4 at 0.1905 0.2626 0.3817
O ×2 at 0.7580 0.5000 0.0203
O ×2 at 0.0591 0.5000 0.6242
O ×2 at 0.9523 0.5000 0.3822
O ×2 at 0.4305 0.5000 0.8372
O ×2 at 0.5523 0.5000 0.1434
O ×4 at 0.8111 0.2522 0.6243
O ×2 at 0.5617 0.5000 0.6209
O ×2 at 0.9051 0.5000 0.8436
Volume 343.8 Å³ per formula unit, formation energy -2.087 eV/atom


XSbS in P2_13 (No. 198): X = Ni, Pd and Pt (±3 kJ/mol per atom)

compound,a (Å),volume per formula unit (Å³),X–S distance (Å),energy of formation (kJ/mol)
NiSbS,5.909,51.6,2.37,-124
PdSbS,6.165,58.6,2.52,-133
PtSbS,6.173,58.8,2.53,-121


Reactions of solids, 0 K

Sb2S3 + Bi2S3 ⟶ 2 BiSbS3   0 ± 20 kJ/mol
FeS + CuS ⟶ CuFeS2   -37 ± 9 kJ/mol
GeSe2 + 2 ZnSe ⟶ Zn2GeSe4   4 ± 20 kJ/mol
GeS2 + Na2S ⟶ Na2GeS3   -95 ± 13 kJ/mol
SnI4 + 2 RbI ⟶ Rb2SnI6   1 ± 6 kJ/mol
2 CsCl + SeCl4 ⟶ Cs2SeCl6   -85 ± 30 kJ/mol
MoO3 + Tm2O3 ⟶ Tm2MoO6   -110 ± 14 kJ/mol
P2O5 + 3 CaO ⟶ Ca3P2O8   -665 ± 20 kJ/mol
FeS + 2 Lu2S3 ⟶ Lu4FeS7   20 ± 30 kJ/mol
3 MoO3 + BaO ⟶ BaMo3O10   -268 ± 20 kJ/mol